## Crystal structures (calculated, from a machine-learned potential, ±0.05 eV/atom)

Na3Zn2Sn2P3S3O24
Space group P1 (No. 1), 111 atoms in the conventional cell
Cell: a = 8.528 Å, b = 8.571 Å, c = 22.000 Å, α = 90.88 °, β = 90.11 °, γ = 119.81 °
Na: neighbours 6 to 8 O at 2.23–3.04 Å
Zn: neighbours 5 to 6 O at 1.94–2.27 Å
Sn: neighbours 6 O at 1.96–2.15 Å
P: neighbours 4 O at 1.48–1.57 Å
S: neighbours 4 O at 1.44–1.50 Å
O: neighbours 0 to 1 P at 1.48–1.57 Å, 0 to 1 Zn at 1.94–2.27 Å, 0 to 2 Na at 2.23–3.04 Å, 0 to 1 Sn at 1.96–2.15 Å, 0 to 1 S at 1.44–1.50 Å
Volume 465.0 Å³ per formula unit, formation energy -2.083 eV/atom

ZnCuLaFeO6
Space group Pc (No. 7), 20 atoms in the conventional cell
Cell: a = 5.139 Å, b = 5.313 Å, c = 9.341 Å, β = 123.36 °
La ×2 at 0.7374 0.7213 0.7500; neighbours 12 O at 2.32–3.18 Å
Zn ×2 at 0.2851 0.2141 0.7541; neighbours 5 O at 2.03–2.25 Å
Fe ×2 at 0.0004 0.2436 0.9992; neighbours 6 O at 1.80–1.92 Å
Cu ×2 at 0.4976 0.2526 0.5006; neighbours 6 O at 1.90–2.28 Å
O ×2 at 0.9172 0.7396 0.2768; neighbours 1 Fe at 1.88 Å, 1 Zn at 2.03 Å, 1 Cu at 2.28 Å, 2 La at 2.58–2.98 Å
O ×2 at 0.2528 0.5382 0.0595; neighbours 1 Fe at 1.91 Å, 1 Cu at 1.97 Å, 1 Zn at 2.18 Å, 2 La at 2.53–2.81 Å
O ×2 at 0.6527 0.5453 0.4438; neighbours 1 Fe at 1.92 Å, 1 Cu at 1.95 Å, 1 Zn at 2.16 Å, 2 La at 2.52–2.81 Å
O ×2 at 0.1566 0.2178 0.2244; neighbours 1 Fe at 1.80 Å, 1 Cu at 2.19 Å, 2 La at 2.32–2.88 Å
O ×2 at 0.6947 0.0012 0.4373; neighbours 1 Fe at 1.87 Å, 1 Cu at 1.95 Å, 1 Zn at 2.17 Å, 2 La at 2.39–3.18 Å
O ×2 at 0.3055 0.0035 0.0545; neighbours 1 Fe at 1.86 Å, 1 Cu at 1.90 Å, 1 Zn at 2.25 Å, 2 La at 2.44–3.12 Å
Volume 106.5 Å³ per formula unit, formation energy -1.799 eV/atom

Ga3Pb
Space group I4/mmm (No. 139), 8 atoms in the conventional cell
Cell: a = 5.031 Å, c = 6.887 Å
Ga ×4 at 0.5000 0.0000 0.7500; neighbours 4 Pb at 3.05 Å, 4 Ga at 3.05 Å
Ga ×2 at 0.0000 0.0000 0.5000; neighbours 8 Ga at 3.05 Å
Pb ×2 at 0.0000 0.0000 0.0000; neighbours 8 Ga at 3.05 Å
Volume 87.2 Å³ per formula unit, formation energy 0.134 eV/atom

CuCrHfS4
Space group P1 (No. 1), 28 atoms in the conventional cell
Cell: a = 6.718 Å, b = 6.826 Å, c = 11.004 Å, α = 91.94 °, β = 90.33 °, γ = 91.68 °
Hf ×1 at 0.8723 0.1509 0.6813; neighbours 7 S at 2.46–2.89 Å
Hf ×1 at 0.1248 0.8456 0.3325; neighbours 7 S at 2.44–2.82 Å
Hf ×1 at 0.2578 0.8644 0.0153; neighbours 6 S at 2.41–2.71 Å
Hf ×1 at 0.6312 0.3904 0.3784; neighbours 6 S at 2.40–2.62 Å
Cr ×1 at 0.7526 0.1200 0.0010; neighbours 6 S at 2.33–2.60 Å
Cr ×1 at 0.3641 0.6027 0.6254; neighbours 6 S at 2.35–2.58 Å
Cr ×1 at 0.7202 0.0100 0.2552; neighbours 6 S at 2.31–2.51 Å
Cr ×1 at 0.2946 0.9953 0.7472; neighbours 6 S at 2.31–2.67 Å
Cu ×1 at 0.8166 0.7190 0.6785; neighbours 4 S at 2.27–2.53 Å
Cu ×1 at 0.1934 0.2764 0.3250; neighbours 4 S at 2.27–2.46 Å
Cu ×1 at 0.6979 0.6414 0.9106; neighbours 4 S at 2.25–2.59 Å
Cu ×1 at 0.2020 0.4413 0.9555; neighbours 4 S at 2.34–2.39 Å
S ×1 at 0.8804 0.3723 0.8806; neighbours 2 Cu at 2.25–2.34 Å, 1 Cr at 2.35 Å, 1 Hf at 2.62 Å
S ×1 at 0.1498 0.6081 0.1469; neighbours 1 Cu at 2.39 Å, 2 Hf at 2.41–2.57 Å
S ×1 at 0.9511 0.9189 0.8600; neighbours 2 Cr at 2.46–2.67 Å, 2 Cu at 2.53–2.59 Å, 2 Hf at 2.63–2.71 Å
S ×1 at 0.0457 0.0838 0.1529; neighbours 1 Cu at 2.46 Å, 2 Cr at 2.51–2.60 Å, 2 Hf at 2.56–2.66 Å
S ×1 at 0.9122 0.1612 0.4261; neighbours 1 Cu at 2.33 Å, 1 Cr at 2.46 Å, 3 Hf at 2.55–2.82 Å
S ×1 at 0.1000 0.8278 0.5875; neighbours 1 Cu at 2.27 Å, 2 Cr at 2.42 Å, 2 Hf at 2.82–2.89 Å
S ×1 at 0.7844 0.7205 0.3600; neighbours 1 Cr at 2.37 Å, 2 Hf at 2.44–2.46 Å
S ×1 at 0.2103 0.2837 0.6470; neighbours 2 Cr at 2.37–2.40 Å, 1 Hf at 2.46 Å
S ×1 at 0.5686 0.9285 0.6289; neighbours 1 Cu at 2.30 Å, 2 Cr at 2.31–2.58 Å, 1 Hf at 2.56 Å
S ×1 at 0.4328 0.0545 0.3739; neighbours 1 Cu at 2.31 Å, 1 Cr at 2.36 Å, 2 Hf at 2.51–2.62 Å
S ×1 at 0.6689 0.4324 0.6114; neighbours 1 Cu at 2.27 Å, 1 Cr at 2.39 Å, 2 Hf at 2.53–2.58 Å
S ×1 at 0.3148 0.5617 0.4116; neighbours 1 Cu at 2.27 Å, 1 Cr at 2.38 Å, 2 Hf at 2.48–2.53 Å
S ×1 at 0.6125 0.8282 0.0850; neighbours 2 Cr at 2.31–2.39 Å, 1 Cu at 2.35 Å, 1 Hf at 2.52 Å
S ×1 at 0.4148 0.1732 0.9220; neighbours 2 Cr at 2.37–2.47 Å, 1 Cu at 2.38 Å, 1 Hf at 2.58 Å
S ×1 at 0.6526 0.3206 0.1642; neighbours 2 Cr at 2.33–2.43 Å, 1 Hf at 2.40 Å
S ×1 at 0.3738 0.6670 0.8361; neighbours 2 Cu at 2.34 Å, 2 Cr at 2.35–2.54 Å, 1 Hf at 2.49 Å
Volume 126.0 Å³ per formula unit, formation energy -1.003 eV/atom

Tm2Pd2In
Space group P4/mbm (No. 127), 10 atoms in the conventional cell
Cell: a = 7.587 Å, c = 3.607 Å
Tm ×4 at 0.3292 0.8292 0.5000; neighbours 6 Pd at 2.80–2.92 Å, 4 In at 3.34 Å, 7 Tm at 3.61–3.98 Å
In ×2 at 0.0000 0.0000 0.0000; neighbours 4 Pd at 2.98 Å, 8 Tm at 3.34 Å
Pd ×4 at 0.3705 0.1295 0.0000; neighbours 1 Pd at 2.78 Å, 6 Tm at 2.80–2.92 Å, 2 In at 2.98 Å
Volume 103.8 Å³ per formula unit, formation energy -0.954 eV/atom
Same arrangement of atoms: Gd2Pd2Cd, Yb2Pd2Cd, Er2Ni2In, La2Cu2In

Sr7Ca2Al3O12F3
Space group P1 (No. 1), 54 atoms in the conventional cell
Cell: a = 6.642 Å, b = 7.212 Å, c = 17.246 Å, α = 82.12 °, β = 89.34 °, γ = 63.01 °
Sr ×1 at 0.8365 0.3364 0.0813; neighbours 8 O at 2.73–2.85 Å, 2 F at 2.74 Å
Sr ×1 at 0.5000 0.9998 0.7500; neighbours 8 O at 2.71–2.81 Å, 2 F at 2.75 Å
Sr ×1 at 0.1678 0.6690 0.4163; neighbours 8 O at 2.73–2.86 Å, 2 F at 2.74 Å
Sr ×1 at 0.1701 0.6664 0.9144; neighbours 2 F at 2.73–2.78 Å, 8 O at 2.77–2.83 Å
Sr ×1 at 0.8335 0.3354 0.5846; neighbours 2 F at 2.72–2.78 Å, 8 O at 2.73–2.86 Å
Sr ×1 at 0.5015 0.0030 0.2486; neighbours 8 O at 2.74–2.85 Å, 2 F at 2.76 Å
Sr ×1 at 0.6073 0.1099 0.4463; neighbours 6 O at 2.41–2.65 Å, 2 F at 2.54 Å
Sr ×1 at 0.2774 0.7763 0.1109; neighbours 6 O at 2.41–2.63 Å, 2 F at 2.55 Å
Sr ×1 at 0.7242 0.8896 0.0547; neighbours 6 O at 2.42–2.65 Å, 2 F at 2.46–2.48 Å
Sr ×1 at 0.3909 0.5537 0.7228; neighbours 6 O at 2.41–2.64 Å, 2 F at 2.44 Å
Sr ×1 at 0.0546 0.2219 0.3900; neighbours 6 O at 2.42–2.66 Å, 2 F at 2.46 Å
Sr ×1 at 0.6095 0.4453 0.2776; neighbours 6 O at 2.42–2.65 Å, 2 F at 2.46 Å
Sr ×1 at 0.2793 0.1123 0.9428; neighbours 6 O at 2.41–2.65 Å, 2 F at 2.44–2.47 Å
Sr ×1 at 0.9415 0.7774 0.6122; neighbours 6 O at 2.43–2.64 Å, 2 F at 2.45 Å
Ca ×1 at 0.7224 0.2213 0.8887; neighbours 6 O at 2.34–2.62 Å, 2 F at 2.43–2.47 Å
Ca ×1 at 0.3840 0.8834 0.5583; neighbours 6 O at 2.32–2.63 Å, 2 F at 2.43–2.46 Å
Ca ×1 at 0.0514 0.5524 0.2243; neighbours 6 O at 2.33–2.67 Å, 2 F at 2.42 Å
Ca ×1 at 0.9457 0.4458 0.7774; neighbours 6 O at 2.32–2.62 Å, 2 F at 2.49 Å
Al ×1 at 0.3350 0.3338 0.0822; neighbours 4 O at 1.76–1.78 Å
Al ×1 at 0.0009 0.9993 0.7501; neighbours 4 O at 1.76–1.78 Å
Al ×1 at 0.6656 0.6669 0.4170; neighbours 4 O at 1.76–1.78 Å
Al ×1 at 0.6721 0.6682 0.9144; neighbours 4 O at 1.76–1.78 Å
Al ×1 at 0.3286 0.3326 0.5857; neighbours 4 O at 1.76–1.78 Å
Al ×1 at 0.9998 0.0011 0.2498; neighbours 4 O at 1.76–1.78 Å
O ×1 at 0.5089 0.7062 0.9977; neighbours 1 Al at 1.77 Å, 5 Sr at 2.43–2.83 Å
O ×1 at 0.1614 0.3762 0.6684; neighbours 1 Al at 1.77 Å, 1 Ca at 2.32 Å, 4 Sr at 2.62–2.81 Å
O ×1 at 0.8342 0.0431 0.3323; neighbours 1 Al at 1.76 Å, 5 Sr at 2.43–2.80 Å
O ×1 at 0.6973 0.9056 0.9008; neighbours 1 Al at 1.78 Å, 1 Ca at 2.34 Å, 4 Sr at 2.64–2.81 Å
O ×1 at 0.3605 0.5665 0.5703; neighbours 1 Al at 1.78 Å, 1 Ca at 2.34 Å, 4 Sr at 2.62–2.81 Å
O ×1 at 0.0295 0.2362 0.2351; neighbours 1 Al at 1.78 Å, 1 Ca at 2.33 Å, 4 Sr at 2.65–2.81 Å
O ×1 at 0.4512 0.3750 0.1656; neighbours 1 Al at 1.76 Å, 4 Sr at 2.43–2.85 Å, 1 Ca at 2.63 Å
O ×1 at 0.1215 0.0432 0.8316; neighbours 1 Al at 1.76 Å, 3 Sr at 2.41–2.78 Å, 2 Ca at 2.62 Å
O ×1 at 0.7830 0.7073 0.5003; neighbours 1 Al at 1.76 Å, 4 Sr at 2.43–2.84 Å, 1 Ca at 2.62 Å
O ×1 at 0.0738 0.5637 0.0693; neighbours 1 Al at 1.76 Å, 4 Sr at 2.42–2.82 Å, 1 Ca at 2.67 Å
O ×1 at 0.7446 0.2335 0.7388; neighbours 1 Al at 1.76 Å, 3 Sr at 2.42–2.81 Å, 2 Ca at 2.58 Å
O ×1 at 0.4045 0.8968 0.4053; neighbours 1 Al at 1.76 Å, 4 Sr at 2.42–2.85 Å, 1 Ca at 2.63 Å
O ×1 at 0.5026 0.2950 0.9990; neighbours 1 Al at 1.78 Å, 1 Ca at 2.35 Å, 4 Sr at 2.64–2.80 Å
O ×1 at 0.1665 0.9580 0.6666; neighbours 1 Al at 1.78 Å, 1 Ca at 2.32 Å, 4 Sr at 2.64–2.80 Å
O ×1 at 0.8329 0.6276 0.3337; neighbours 1 Al at 1.78 Å, 1 Ca at 2.34 Å, 4 Sr at 2.65–2.81 Å
O ×1 at 0.3075 0.1003 0.0958; neighbours 1 Al at 1.76 Å, 5 Sr at 2.41–2.80 Å
O ×1 at 0.9733 0.7628 0.7644; neighbours 1 Al at 1.78 Å, 1 Ca at 2.36 Å, 4 Sr at 2.62–2.81 Å
O ×1 at 0.6371 0.4338 0.4302; neighbours 1 Al at 1.76 Å, 5 Sr at 2.41–2.83 Å
O ×1 at 0.5514 0.6225 0.8334; neighbours 1 Al at 1.76 Å, 3 Sr at 2.41–2.79 Å, 2 Ca at 2.58–2.62 Å
O ×1 at 0.2073 0.2873 0.5045; neighbours 1 Al at 1.76 Å, 4 Sr at 2.43–2.86 Å, 1 Ca at 2.63 Å
O ×1 at 0.8772 0.9556 0.1690; neighbours 1 Al at 1.76 Å, 4 Sr at 2.43–2.85 Å, 1 Ca at 2.63 Å
O ×1 at 0.9293 0.4349 0.9254; neighbours 1 Al at 1.76 Å, 3 Sr at 2.41–2.82 Å, 2 Ca at 2.55–2.62 Å
O ×1 at 0.5851 0.0979 0.6001; neighbours 1 Al at 1.76 Å, 4 Sr at 2.43–2.86 Å, 1 Ca at 2.63 Å
O ×1 at 0.2560 0.7665 0.2639; neighbours 1 Al at 1.76 Å, 4 Sr at 2.42–2.83 Å, 1 Ca at 2.63 Å
F ×1 at 0.6757 0.6639 0.1677; neighbours 1 Ca at 2.42 Å, 5 Sr at 2.46–2.76 Å
F ×1 at 0.3363 0.3335 0.8332; neighbours 4 Sr at 2.44–2.75 Å, 2 Ca at 2.47–2.50 Å
F ×1 at 0.0060 0.9956 0.5020; neighbours 1 Ca at 2.43 Å, 5 Sr at 2.46–2.78 Å
F ×1 at 0.9949 0.0071 0.9971; neighbours 1 Ca at 2.43 Å, 5 Sr at 2.46–2.78 Å
F ×1 at 0.6657 0.6650 0.6667; neighbours 4 Sr at 2.45–2.76 Å, 2 Ca at 2.46–2.49 Å
F ×1 at 0.3254 0.3382 0.3316; neighbours 1 Ca at 2.42 Å, 5 Sr at 2.46–2.76 Å
Volume 364.0 Å³ per formula unit, formation energy -3.467 eV/atom

---

### AlH15N5Br3
Space group Pnma (No. 62), 96 atoms in the conventional cell
Cell: a = 13.662 Å, b = 10.825 Å, c = 6.820 Å
Al ×4 at 0.3946 0.7500 0.8273
H ×4 at 0.2271 0.7500 0.0123
H ×8 at 0.3083 0.6743 0.1409
H ×4 at 0.4622 0.7500 0.4645
H ×8 at 0.0356 0.6747 0.8906
H ×4 at 0.2153 0.7500 0.6753
H ×8 at 0.2915 0.6742 0.5377
H ×8 at 0.4537 0.5246 0.7675
H ×8 at 0.3985 0.5329 0.9785
H ×8 at 0.3343 0.5254 0.7787
Br ×4 at 0.0346 0.7500 0.4335
Br ×8 at 0.1463 0.5036 0.8454
N ×4 at 0.2987 0.7500 0.0530
N ×4 at 0.4904 0.7500 0.6029
N ×4 at 0.2857 0.7500 0.6268
N ×8 at 0.3957 0.5644 0.8373
Volume 252.2 Å³ per formula unit, formation energy -0.651 eV/atom

### CsGdSiS4
Space group P2_12_12_1 (No. 19), 28 atoms in the conventional cell
Cell: a = 6.356 Å, b = 6.656 Å, c = 17.500 Å
Cs ×4 at 0.9887 0.4908 0.4685
Gd ×4 at 0.2919 0.0193 0.2723
Si ×4 at 0.2105 0.4821 0.1660
S ×4 at 0.8948 0.7530 0.8463
S ×4 at 0.0681 0.7503 0.6449
S ×4 at 0.8874 0.9303 0.2200
S ×4 at 0.5518 0.5142 0.5938
Volume 185.1 Å³ per formula unit, formation energy -1.686 eV/atom

### CsIO3
Space group Pm-3m (No. 221), 5 atoms in the conventional cell
Cell: a = 4.526 Å
Cs ×1 at 0.5000 0.5000 0.5000
I ×1 at 0.0000 0.0000 0.0000
O ×3 at 0.5000 0.5000 0.0000
Volume 92.7 Å³ per formula unit, formation energy 1.025 eV/atom

### ZnFe2N2
Space group Amm2 (No. 38), 10 atoms in the conventional cell
Cell: a = 3.295 Å, b = 3.869 Å, c = 9.695 Å
Zn ×2 at 0.5000 0.0000 0.0001
Fe ×2 at 0.0000 0.0000 0.3258
Fe ×2 at 0.0000 0.5000 0.1075
N ×2 at 0.0000 0.0000 0.1311
N ×2 at 0.5000 0.0000 0.4354
Volume 61.8 Å³ per formula unit, formation energy 0.222 eV/atom

### NdH10P3O14
Space group P2_1/c (No. 14), 112 atoms in the conventional cell
Cell: a = 7.691 Å, b = 11.222 Å, c = 13.996 Å, β = 105.63 °
Nd ×4 at 0.8141 0.7386 0.6521
P ×4 at 0.7522 0.0337 0.5098
P ×4 at 0.5978 0.2561 0.5615
P ×4 at 0.9814 0.2455 0.5642
H ×4 at 0.6548 0.5643 0.7835
H ×4 at 0.5172 0.5601 0.6786
H ×4 at 0.5003 0.9011 0.6658
H ×4 at 0.5363 0.8182 0.7578
H ×4 at 0.1522 0.9002 0.6574
H ×4 at 0.2038 0.8249 0.7534
H ×4 at 0.1057 0.5368 0.6664
H ×4 at 0.9742 0.4891 0.7266
H ×4 at 0.7417 0.0617 0.9499
H ×4 at 0.7193 0.9318 0.9148
O ×4 at 0.6136 0.1162 0.5458
O ×4 at 0.9360 0.1079 0.5436
O ×4 at 0.7827 0.3034 0.5408
O ×4 at 0.6985 0.0266 0.3997
O ×4 at 0.7748 0.9233 0.5686
O ×4 at 0.4485 0.3067 0.4817
O ×4 at 0.6022 0.2781 0.6661
O ×4 at 0.0782 0.2587 0.6702
O ×4 at 0.0646 0.2960 0.4893
O ×4 at 0.6377 0.5867 0.7146
O ×4 at 0.5928 0.8519 0.7093
O ×4 at 0.0991 0.8575 0.7035
O ×4 at 0.0007 0.5569 0.6898
O ×4 at 0.7122 0.0129 0.8908
Volume 290.8 Å³ per formula unit, formation energy -1.915 eV/atom

### LiFePO4
Space group I-4 (No. 82), 14 atoms in the conventional cell
Cell: a = 4.266 Å, c = 9.096 Å
Li ×2 at 0.0000 0.5000 0.2500
Fe ×2 at 0.0000 0.0000 0.5000
P ×2 at 0.0000 0.5000 0.7500
O ×8 at 0.2743 0.1902 0.3473
Volume 82.8 Å³ per formula unit, formation energy -2.294 eV/atom

### Li4Cr2Nb3V3O16
Space group Cm (No. 8), 56 atoms in the conventional cell
Cell: a = 10.225 Å, b = 5.907 Å, c = 9.588 Å, β = 90.77 °
Li ×2 at 0.3333 0.0000 0.8998
Li ×2 at 0.9895 0.0000 0.9940
Li ×2 at 0.9880 0.0000 0.4944
Li ×2 at 0.6649 0.0000 0.3863
Nb ×2 at 0.1682 0.0000 0.2134
Nb ×4 at 0.5890 0.7634 0.7118
V ×4 at 0.4138 0.7551 0.2133
V ×2 at 0.8284 0.0000 0.7139
Cr ×2 at 0.3377 0.0000 0.4805
Cr ×2 at 0.6696 0.0000 0.9897
O ×4 at 0.4228 0.7541 0.6000
O ×2 at 0.4795 0.0000 0.3386
O ×2 at 0.3279 0.0000 0.1001
O ×2 at 0.0019 0.0000 0.3141
O ×2 at 0.0023 0.0000 0.8122
O ×4 at 0.2579 0.7815 0.3421
O ×2 at 0.8357 0.0000 0.1032
O ×2 at 0.1693 0.0000 0.5994
O ×4 at 0.7387 0.7774 0.8470
O ×2 at 0.6722 0.0000 0.5863
O ×4 at 0.5852 0.7460 0.1015
O ×2 at 0.5180 0.0000 0.8506
Volume 289.5 Å³ per formula unit, formation energy -2.532 eV/atom

### BaCuAlBiO5
Space group P1 (No. 1), 9 atoms in the conventional cell
Cell: a = 3.781 Å, b = 4.947 Å, c = 7.850 Å, α = 81.48 °, β = 78.44 °, γ = 71.45 °
Ba ×1 at 0.9239 0.9032 0.0381
Al ×1 at 0.1481 0.0571 0.4463
Cu ×1 at 0.4882 0.4838 0.3362
Bi ×1 at 0.5924 0.4622 0.6978
O ×1 at 0.1374 0.8142 0.6497
O ×1 at 0.5796 0.1481 0.4978
O ×1 at 0.0097 0.4279 0.3456
O ×1 at 0.3416 0.8735 0.2569
O ×1 at 0.2790 0.3302 0.9195
Volume 135.8 Å³ per formula unit, formation energy -1.981 eV/atom